Lowest-energy products of mixtures of solids, 0 K (computed, from a machine-learned potential)

H2O + SiO2: no products of lower energy found
GeSe2 + OsSe2: no products of lower energy found
6 WBr6 + 18 Cu = 17 CuBr + 3 WBr4 + CuW3Br7   -288 ± 18 kcal/mol

---

H2O + OsO2: no products of lower energy found

HgI2 + Ba ⟶ Hg + BaI2
Formation energies (kJ/mol): HgI2 -105; Ba 0; Hg 0; BaI2 -610.
ΔE = 1×(0) + 1×(-610) − 1×(-105) − 1×(0) = -505 ± 8 kJ/mol

---

4 H2O + 2 V -> 3 H2 + 2 VHO2   -2.91 ± 0.7 eV
PBr3 + TmBr3: no products of lower energy found
Al2Te3 + SrTe -> SrAl2Te4   -0.25 ± 0.2 eV
3 RuSe2 + 4 Sc -> 3 Ru + 2 Sc2Se3   -14.65 ± 0.5 eV
SbI3 + YI3: no products of lower energy found
YbCl3 + CCl4: no products of lower energy found
CsBr + Sr: no products of lower energy found
Tm2Se3 + 3 Ca -> 2 Tm + 3 CaSe   -3.22 ± 0.3 eV
6 GeSe + 8 Ag -> 5 Ge + Ag8GeSe6   -0.36 ± 0.8 eV
Tl2O + Cs2O -> 2 CsTlO   -1.30 ± 0.1 eV

---

Bond lengths by coordination number

| bond | neighbours | average length, median (Å) | average length, middle 80% (Å) | crystals | example |
| --- | --- | --- | --- | --- | --- |
| H–O | 1 | 0.98 | 0.97–1.00 | 5543 | NiH2Cl2O4 |